## Crystal structures (calculated, from a machine-learned potential, ±1.5 kcal/mol per atom)

### LaHg3
Space group P6_3/mmc (No. 194), 8 atoms in the conventional cell
Cell: a = 6.789 Å, c = 4.964 Å
La ×2; neighbours 12 Hg at 3.22–3.40 Å, 8 La at 4.64–4.96 Å
Hg ×6; neighbours 6 Hg at 3.10–3.22 Å, 4 La at 3.22–3.40 Å
Volume 99.1 Å³ per formula unit, formation energy -52 kcal/mol

### UNi2Si2
Space group I4/mmm (No. 139), 10 atoms in the conventional cell
Cell: a = 3.930 Å, c = 9.541 Å
U ×2; neighbours 10 Si at 3.02–3.59 Å, 8 Ni at 3.09 Å, 4 U at 3.93 Å
Si ×4; neighbours 4 Ni at 2.30 Å, 1 Si at 2.36 Å, 5 U at 3.02–3.59 Å
Ni ×4; neighbours 4 Si at 2.30 Å, 4 Ni at 2.78 Å, 4 U at 3.09 Å
Volume 73.7 Å³ per formula unit, formation energy -82 kcal/mol
Same arrangement of atoms: SmCo2P2, GdNi2Ge2, ThCu2Ge2, PuNi2Si2


## Crystal structures (±3 kJ/mol per atom)

### CsCrFeF6
Space group Imma (No. 74), 36 atoms in the conventional cell
Cell: a = 7.249 Å, b = 7.363 Å, c = 10.388 Å
Cs ×4 at 0.5000 0.2500 0.6288
Cr ×4 at 0.5000 0.5000 0.0000
Fe ×4 at 0.7500 0.7500 0.7500
F ×4 at 0.0000 0.2500 0.5518
F ×4 at 0.0000 0.2500 0.1712
F ×16 at 0.3137 0.9605 0.8755
Volume 138.6 Å³ per formula unit, formation energy −2524 kJ/mol

### Sr3NdFe2O8
Space group Amm2 (No. 38), 28 atoms in the conventional cell
Cell: a = 5.369 Å, b = 5.355 Å, c = 12.629 Å
Sr ×2 at 0.5000 0.0000 0.3538
Sr ×2 at 0.5000 0.5000 0.1442
Sr ×2 at 0.0000 0.0000 0.1443
Nd ×2 at 0.0000 0.5000 0.3583
Fe ×2 at 0.0000 0.0000 0.4953
Fe ×2 at 0.5000 0.0000 0.0031
O ×2 at 0.5000 0.0000 0.1583
O ×2 at 0.0000 0.5000 0.1814
O ×2 at 0.0000 0.0000 0.3347
O ×2 at 0.5000 0.5000 0.3393
O ×8 at 0.7597 0.7523 0.4968
Volume 181.6 Å³ per formula unit, formation energy −3678 kJ/mol

### Ca2ZrSnO6
Space group Fm-3m (No. 225), 40 atoms in the conventional cell
Cell: a = 8.086 Å
Ca ×8 at 0.7500 0.7500 0.7500
Zr ×4 at 0.5000 0.0000 0.5000
Sn ×4 at 0.0000 0.5000 0.0000
O ×24 at 0.7478 0.0000 0.0000
Volume 132.2 Å³ per formula unit, formation energy −2880 kJ/mol
Same arrangement of atoms: Rb2CuMoBr6, Cs2KPrI6, Sr2GdSbO6, K2InAsI6

### NaLa6Ga3S14
Space group P3 (No. 143), 24 atoms in the conventional cell
Cell: a = 10.196 Å, c = 6.029 Å
Na ×1 at 0.0000 0.0000 0.7342
La ×3 at 0.6259 0.7646 0.4971
La ×3 at 0.3746 0.2374 0.0061
Ga ×1 at 0.6667 0.3333 0.5842
Ga ×1 at 0.3333 0.6667 0.0818
Ga ×1 at 0.0000 0.0000 0.2315
S ×3 at 0.9012 0.4162 0.7317
S ×3 at 0.0991 0.5808 0.2320
S ×3 at 0.8531 0.0895 0.4567
S ×3 at 0.1524 0.9131 0.0018
S ×1 at 0.3333 0.6667 0.7119
S ×1 at 0.6667 0.3333 0.2142
Volume 542.9 Å³ per formula unit, formation energy −4473 kJ/mol